Crystal structure (computed, machine-learned potential, ±0.03 eV per atom)

Ag2SnS6O21
Space group P-3 (No. 147), 180 atoms in the conventional cell
Cell: a = 16.489 Å, c = 10.223 Å
Ag ×6 at 0.3653 0.3612 0.9363; neighbours 6 O at 2.44–2.68 Å
Ag ×6 at 0.3028 0.3125 0.4238; neighbours 5 O at 2.36–2.66 Å
Sn ×2 at 0.6667 0.3333 0.7195; neighbours 6 O at 2.02 Å
Sn ×2 at 0.3333 0.6667 0.7768; neighbours 6 O at 2.02 Å
Sn ×2 at 0.0000 0.0000 0.2438; neighbours 6 O at 2.02 Å
S ×6 at 0.1567 0.6735 0.6619; neighbours 4 O at 1.41–1.62 Å
S ×6 at 0.8616 0.5080 0.6439; neighbours 4 O at 1.42–1.61 Å
S ×6 at 0.8744 0.3783 0.8148; neighbours 4 O at 1.42–1.63 Å
S ×6 at 0.0633 0.2127 0.3322; neighbours 4 O at 1.42–1.63 Å
S ×6 at 0.2534 0.8011 0.8687; neighbours 4 O at 1.42–1.63 Å
S ×6 at 0.1796 0.1860 0.1514; neighbours 4 O at 1.41–1.62 Å
O ×6 at 0.7619 0.4391 0.6067; neighbours 1 S at 1.51 Å, 1 Sn at 2.02 Å
O ×6 at 0.2241 0.6373 0.6573; neighbours 1 S at 1.50 Å, 1 Sn at 2.02 Å
O ×6 at 0.0298 0.1110 0.3596; neighbours 1 S at 1.51 Å, 1 Sn at 2.02 Å
O ×6 at 0.2213 0.7792 0.7162; neighbours 2 S at 1.62 Å
O ×6 at 0.7730 0.3480 0.8348; neighbours 1 S at 1.50 Å, 1 Sn at 2.02 Å
O ×6 at 0.1083 0.0851 0.1259; neighbours 1 S at 1.50 Å, 1 Sn at 2.03 Å
O ×6 at 0.1144 0.2300 0.1905; neighbours 2 S at 1.62 Å
O ×6 at 0.2356 0.1944 0.2625; neighbours 1 S at 1.43 Å, 1 Ag at 2.36 Å
O ×6 at 0.2220 0.2303 0.0324; neighbours 1 S at 1.41 Å, 1 Ag at 2.47 Å
O ×6 at 0.3257 0.8963 0.8640; neighbours 1 S at 1.42 Å, 1 Ag at 2.50 Å
O ×6 at 0.0837 0.6222 0.7532; neighbours 1 S at 1.42 Å, 1 Ag at 2.44 Å
O ×6 at 0.8899 0.3043 0.7783; neighbours 1 S at 1.42 Å, 1 Ag at 2.66 Å
O ×6 at 0.8672 0.5604 0.7573; neighbours 1 S at 1.42 Å, 1 Ag at 2.60 Å
O ×6 at 0.9023 0.4403 0.6812; neighbours 2 S at 1.61–1.63 Å
O ×6 at 0.9276 0.4387 0.9191; neighbours 1 S at 1.42 Å, 1 Ag at 2.60 Å
O ×6 at 0.9120 0.5533 0.5290; neighbours 1 S at 1.42 Å, 1 Ag at 2.36 Å
O ×6 at 0.1349 0.6876 0.5331; neighbours 1 S at 1.41 Å, 1 Ag at 2.42 Å
O ×6 at 0.2914 0.7366 0.8952; neighbours 1 S at 1.50 Å, 1 Sn at 2.02 Å
O ×6 at 0.1323 0.2688 0.4266; neighbours 1 S at 1.43 Å, 1 Ag at 2.53 Å
O ×6 at 0.9894 0.2309 0.3076; neighbours 1 S at 1.42 Å
O ×6 at 0.1732 0.7755 0.9467; neighbours 1 S at 1.42 Å, 1 Ag at 2.68 Å
Volume 401.2 Å³ per formula unit, formation energy -40.27 eV per formula unit
Same arrangement of atoms: Ag2GeS6O21, Ag2SiS6O21